## Crystal structure (computed, ±0.03 eV per atom)

### LiV2P5O15
Space group Pc (No. 7), 46 atoms in the conventional cell
Cell: a = 5.228 Å, b = 8.361 Å, c = 13.300 Å, β = 107.31 °
Li ×2; neighbours 5 O at 1.97–2.25 Å
V ×2; neighbours 6 O at 2.03–2.19 Å
V ×2; neighbours 6 O at 2.04–2.19 Å
P ×2; neighbours 4 O at 1.48–1.61 Å
P ×2; neighbours 4 O at 1.46–1.58 Å
P ×2; neighbours 4 O at 1.48–1.61 Å
P ×2; neighbours 4 O at 1.46–1.58 Å
P ×2; neighbours 4 O at 1.48–1.60 Å
O ×2; neighbours 1 P at 1.49 Å, 1 Li at 2.00 Å, 1 V at 2.12 Å
O ×2; neighbours 1 P at 1.48 Å, 1 V at 2.15 Å, 1 Li at 2.25 Å
O ×2; neighbours 1 P at 1.50 Å, 2 V at 2.11–2.19 Å
O ×2; neighbours 2 P at 1.58–1.61 Å
O ×2; neighbours 1 P at 1.48 Å, 1 V at 2.13 Å
O ×2; neighbours 1 P at 1.46 Å, 1 V at 2.03 Å
O ×2; neighbours 2 P at 1.58–1.60 Å
O ×2; neighbours 2 P at 1.57 Å
O ×2; neighbours 2 P at 1.58–1.61 Å
O ×2; neighbours 1 P at 1.46 Å, 1 V at 2.04 Å
O ×2; neighbours 1 P at 1.49 Å, 1 Li at 2.06 Å, 1 V at 2.16 Å
O ×2; neighbours 2 P at 1.58–1.60 Å
O ×2; neighbours 1 P at 1.50 Å, 2 V at 2.12–2.19 Å
O ×2; neighbours 1 P at 1.49 Å, 1 Li at 1.97 Å, 1 V at 2.17 Å
O ×2; neighbours 1 P at 1.48 Å, 1 Li at 2.00 Å, 1 V at 2.13 Å
Volume 277.5 Å³ per formula unit, formation energy -56.67 eV per formula unit